## Crystal structures (computed, ±0.03 eV/atom)

Li2V3O8
Space group P2_12_12_1 (No. 19), 52 atoms in the conventional cell
Cell: a = 8.147 Å, b = 8.179 Å, c = 8.271 Å
Li ×4 at 0.9940 0.0095 0.9985; neighbours 4 O at 1.92–1.95 Å
Li ×4 at 0.2484 0.2513 0.2649; neighbours 4 O at 1.91–1.97 Å
V ×4 at 0.6268 0.1327 0.1481; neighbours 6 O at 1.73–2.07 Å, 2 V at 2.85–2.87 Å
V ×4 at 0.1480 0.1082 0.6187; neighbours 6 O at 1.65–2.16 Å, 1 V at 2.87 Å
V ×4 at 0.8870 0.0842 0.3737; neighbours 6 O at 1.68–2.36 Å, 1 V at 2.85 Å
O ×4 at 0.1015 0.1279 0.3976; neighbours 2 V at 1.79–1.87 Å, 1 Li at 1.91 Å
O ×4 at 0.3836 0.0966 0.1477; neighbours 2 V at 1.71–2.00 Å, 1 Li at 1.94 Å
O ×4 at 0.6458 0.1318 0.3745; neighbours 3 V at 1.88–2.13 Å, 1 Li at 1.92 Å
O ×4 at 0.1077 0.1566 0.8523; neighbours 2 V at 1.73–2.00 Å, 1 Li at 1.94 Å
O ×4 at 0.8645 0.1135 0.1657; neighbours 2 V at 1.75–1.95 Å, 1 Li at 1.94 Å
O ×4 at 0.3493 0.1299 0.6116; neighbours 2 V at 1.65–2.36 Å, 1 Li at 1.95 Å
O ×4 at 0.6292 0.1197 0.8978; neighbours 2 V at 1.68–2.07 Å, 1 Li at 1.97 Å
O ×4 at 0.8833 0.1052 0.6077; neighbours 1 Li at 1.92 Å, 3 V at 1.94–2.16 Å
Volume 137.8 Å³ per formula unit, formation energy -2.407 eV/atom

LiFeBO3
Space group P1 (No. 1), 54 atoms in the conventional cell
Cell: a = 3.102 Å, b = 14.027 Å, c = 14.037 Å, α = 60.35 °, β = 89.18 °, γ = 87.20 °
Li ×1 at 0.4963 0.1995 0.8991; neighbours 4 O at 1.93–2.14 Å
Li ×1 at 0.5983 0.5774 0.5585; neighbours 4 O at 1.88–1.97 Å
Li ×1 at 0.4476 0.5598 0.8744; neighbours 5 O at 1.92–2.24 Å
Li ×1 at 0.5483 0.9069 0.1919; neighbours 4 O at 1.96–2.13 Å
Li ×1 at 0.4718 0.8602 0.5763; neighbours 4 O at 1.91–2.01 Å
Li ×1 at 0.4904 0.2155 0.2613; neighbours 4 O at 1.94–2.00 Å
Li ×1 at 0.5949 0.9021 0.9032; neighbours 4 O at 1.91–1.98 Å
Li ×1 at 0.5200 0.2541 0.5274; neighbours 4 O at 1.92–1.99 Å
Li ×1 at 0.3797 0.5246 0.2191; neighbours 4 O at 1.90–2.02 Å
Fe ×1 at 0.9683 0.4239 0.8055; neighbours 5 O at 1.98–2.11 Å
Fe ×1 at 0.0893 0.7703 0.4160; neighbours 5 O at 2.01–2.19 Å
Fe ×1 at 0.9992 0.1186 0.1322; neighbours 5 O at 2.04–2.17 Å
Fe ×1 at 0.9311 0.8070 0.7629; neighbours 4 O at 1.89–2.11 Å
Fe ×1 at 0.0474 0.0809 0.4758; neighbours 5 O at 2.02–2.30 Å
Fe ×1 at 0.9363 0.4349 0.1023; neighbours 4 O at 1.93–2.10 Å
Fe ×1 at 0.0238 0.1328 0.7539; neighbours 5 O at 2.04–2.17 Å
Fe ×1 at 0.9786 0.4723 0.4414; neighbours 5 O at 2.02–2.28 Å
Fe ×1 at 0.0671 0.7674 0.1047; neighbours 4 O at 1.91–2.10 Å
B ×1 at 0.5002 0.3482 0.6620; neighbours 3 O at 1.38 Å
B ×1 at 0.9984 0.6665 0.6608; neighbours 3 O at 1.36–1.39 Å
B ×1 at 0.5281 0.9872 0.3478; neighbours 3 O at 1.37–1.39 Å
B ×1 at 0.9345 0.6593 0.9891; neighbours 3 O at 1.37 Å
B ×1 at 0.4618 0.3177 0.0165; neighbours 3 O at 1.36–1.39 Å
B ×1 at 0.5167 0.0153 0.6704; neighbours 3 O at 1.37 Å
B ×1 at 0.9645 0.3257 0.3418; neighbours 3 O at 1.37 Å
B ×1 at 0.0454 0.0069 0.9984; neighbours 3 O at 1.38 Å
B ×1 at 0.5355 0.6662 0.3122; neighbours 3 O at 1.37 Å
O ×1 at 0.0114 0.1110 0.9086; neighbours 1 B at 1.38 Å, 2 Li at 1.94–1.96 Å, 1 Fe at 2.04 Å
O ×1 at 0.5379 0.4386 0.5595; neighbours 1 B at 1.38 Å, 1 Li at 1.96 Å, 2 Fe at 2.02–2.28 Å
O ×1 at 0.4875 0.3582 0.7553; neighbours 1 B at 1.39 Å, 2 Fe at 2.09 Å, 1 Li at 2.14 Å
O ×1 at 0.4636 0.4072 0.9146; neighbours 1 B at 1.36 Å, 1 Li at 1.92 Å, 2 Fe at 2.11 Å
O ×1 at 0.6432 0.6754 0.4014; neighbours 1 B at 1.37 Å, 1 Li at 1.94 Å, 2 Fe at 2.05–2.19 Å
O ×1 at 0.0991 0.6505 0.5740; neighbours 1 B at 1.37 Å, 2 Li at 1.88–1.97 Å, 1 Fe at 2.01 Å
O ×1 at 0.9031 0.5820 0.7609; neighbours 1 B at 1.36 Å, 1 Fe at 1.98 Å, 2 Li at 2.03–2.24 Å
O ×1 at 0.0373 0.9892 0.1044; neighbours 1 B at 1.38 Å, 2 Li at 1.96 Å, 1 Fe at 2.04 Å
O ×1 at 0.9212 0.5737 0.9672; neighbours 1 B at 1.38 Å, 1 Fe at 1.93 Å, 2 Li at 2.06–2.14 Å
O ×1 at 0.5498 0.8851 0.3536; neighbours 1 B at 1.39 Å, 2 Fe at 2.05–2.13 Å, 1 Li at 2.13 Å
O ×1 at 0.9865 0.7728 0.6437; neighbours 1 B at 1.39 Å, 2 Li at 1.91 Å, 1 Fe at 1.96 Å
O ×1 at 0.7962 0.7641 0.9102; neighbours 1 B at 1.38 Å, 1 Fe at 1.89 Å, 1 Li at 1.96 Å
O ×1 at 0.5294 0.0808 0.2469; neighbours 1 B at 1.37 Å, 1 Li at 2.00 Å, 2 Fe at 2.04–2.17 Å
O ×1 at 0.5064 0.9954 0.4414; neighbours 1 B at 1.37 Å, 1 Li at 1.91 Å, 2 Fe at 2.02–2.30 Å
O ×1 at 0.4619 0.2136 0.0293; neighbours 1 B at 1.38 Å, 1 Li at 1.93 Å, 2 Fe at 2.04–2.14 Å
O ×1 at 0.3985 0.9165 0.6830; neighbours 1 B at 1.38 Å, 1 Li at 2.01 Å, 2 Fe at 2.05–2.11 Å
O ×1 at 0.5711 0.1009 0.5654; neighbours 1 B at 1.38 Å, 1 Li at 1.94 Å, 2 Fe at 2.02–2.18 Å
O ×1 at 0.4601 0.3314 0.1078; neighbours 1 B at 1.39 Å, 1 Li at 1.95 Å, 2 Fe at 2.09 Å
O ×1 at 0.0875 0.9171 0.9824; neighbours 1 B at 1.38 Å, 1 Fe at 1.95 Å, 2 Li at 1.98 Å
O ×1 at 0.5751 0.0281 0.7600; neighbours 1 B at 1.37 Å, 1 Li at 1.91 Å, 2 Fe at 2.04–2.17 Å
O ×1 at 0.9792 0.2291 0.3378; neighbours 1 B at 1.38 Å, 2 Li at 1.94–1.96 Å, 1 Fe at 2.03 Å
O ×1 at 0.8954 0.4239 0.2454; neighbours 1 B at 1.38 Å, 1 Fe at 1.94 Å, 2 Li at 1.99–2.02 Å
O ×1 at 0.0171 0.3266 0.4384; neighbours 1 B at 1.37 Å, 2 Li at 1.92–1.95 Å, 1 Fe at 2.06 Å
O ×1 at 0.4769 0.2454 0.6728; neighbours 1 B at 1.38 Å, 1 Li at 1.99 Å, 2 Fe at 2.04–2.16 Å
O ×1 at 0.0897 0.6397 0.0885; neighbours 1 B at 1.37 Å, 1 Fe at 1.91 Å, 1 Li at 1.94 Å
O ×1 at 0.4119 0.5658 0.3291; neighbours 1 B at 1.38 Å, 1 Li at 1.90 Å, 2 Fe at 2.02–2.26 Å
O ×1 at 0.5551 0.7564 0.2084; neighbours 1 B at 1.38 Å, 1 Li at 2.01 Å, 2 Fe at 2.06–2.10 Å
Volume 58.9 Å³ per formula unit, formation energy -2.219 eV/atom